OsN polymorphs (computed, ±1.3 kJ/mol)

a) P4_2/mmc, 21.8 Å³ per formula unit, relative energy 47.2 kJ/mol; a = 2.669 Å, c = 6.114 Å
   Os (0.500, 0.000, 0.500): 4 N at 2.03 Å, 4 Os at 2.67 Å
   N (0.000, 0.000, 0.750): 4 Os at 2.03 Å

b) Cmc2_1, 20.6 Å³ per formula unit, relative energy 31.6 kJ/mol; a = 2.733 Å, b = 12.566 Å, c = 4.804 Å
   Os (0.000, 0.537, 0.327): 2 N at 2.04 Å, 2 Os at 2.58 Å
   Os (0.000, 0.846, 0.423): 4 N at 2.05–2.16 Å
   N (0.500, 0.639, 0.495): 1 N at 1.41 Å, 3 Os at 2.04–2.06 Å
   N (0.500, 0.731, 0.325): 1 N at 1.41 Å, 3 Os at 2.05–2.16 Å

c) Pmn2_1, 21.4 Å³ per formula unit, relative energy 0.0 kJ/mol; a = 2.744 Å, b = 3.708 Å, c = 4.213 Å
   Os (0.000, 0.637, 0.394): 4 N at 1.99–2.08 Å
   N (0.000, 0.150, 0.196): 4 Os at 1.99–2.08 Å

d) I-4m2, 22.3 Å³ per formula unit, relative energy 43.2 kJ/mol; a = 2.811 Å, c = 5.653 Å
   Os (0.000, 0.500, 0.750): 4 N at 1.99 Å
   N (0.500, 0.500, 0.500): 4 Os at 1.99 Å

e) Pm-3m, 21.7 Å³ per formula unit, relative energy 46.3 kJ/mol; a = 4.020 Å
   Os (0.500, 0.500, 0.000): 4 N at 2.01 Å
   N (0.000, 0.000, 0.500): 4 Os at 2.01 Å